Crystal structures of Tl5Se3 (computed, ±7 meV/atom)

a) P4/ncc, 216.3 Å³ per formula unit, relative energy 3 meV/atom; a = 8.493 Å, c = 11.997 Å; origin choice 2
   Tl (0.882, 0.084, 0.594): 5 Se at 2.97–3.69 Å
   Tl (0.750, 0.750, 0.276): 6 Se at 2.93–3.21 Å
   Se (0.750, 0.750, 0.520): 10 Tl at 2.93–3.69 Å
   Se (0.591, 0.091, 0.750): 8 Tl at 2.97–3.34 Å
b) P4/n, 218.6 Å³ per formula unit, relative energy 0 meV/atom; a = 8.486 Å, c = 12.142 Å; origin choice 2
   Tl (0.415, 0.882, 0.096): 4 Se at 2.99–3.42 Å
   Tl (0.118, 0.586, 0.407): 5 Se at 2.97–3.60 Å
   Tl (0.250, 0.250, 0.215): 6 Se at 3.15–3.47 Å
   Tl (0.250, 0.250, 0.725): 6 Se at 2.72–3.10 Å
   Se (0.098, 0.581, 0.746): 8 Tl at 2.97–3.42 Å
   Se (0.750, 0.750, 0.499): 10 Tl at 2.72–3.60 Å
   Se (0.750, 0.750, 0.044): 6 Tl at 2.80–3.15 Å

* * *

Crystal structures of Tl5SrAl7Si5O24

A) P1, 897.7 Å³ per formula unit, relative energy 8 meV/atom; a = 12.012 Å, b = 12.174 Å, c = 12.298 Å, α = 93.1 °, β = 90.4 °, γ = 91.4 °
   Sr: 4 to 6 O at 2.28–3.17 Å
   Al: 4 to 5 O at 1.71–1.98 Å
   Tl: 2 to 5 O at 2.38–3.11 Å
   Si: 4 O at 1.57–1.66 Å
   O: 0 to 2 Si at 1.57–1.66 Å, 0 to 2 Tl at 2.38–3.11 Å, 0 to 1 Sr at 2.28–3.17 Å, 0 to 3 Al at 1.71–1.98 Å
B) P1, 879.8 Å³ per formula unit, relative energy 0 meV/atom; a = 11.914 Å, b = 12.146 Å, c = 12.169 Å, α = 91.3 °, β = 90.7 °, γ = 91.6 °
   Sr: 4 to 6 O at 2.35–3.20 Å
   Al: 4 O at 1.70–1.82 Å
   Tl: 3 to 5 O at 2.35–3.13 Å
   Si: 4 O at 1.56–1.69 Å
   O: 0 to 2 Si at 1.56–1.69 Å, 0 to 3 Tl at 2.35–3.13 Å, 0 to 1 Sr at 2.35–3.20 Å, 0 to 2 Al at 1.70–1.82 Å

* * *

Crystal structures of Tl5Te3 (±5 kJ/mol)

A) I4/mcm, 244.3 Å³ per formula unit, relative energy 0.0 kJ/mol; a = 8.875 Å, c = 12.404 Å
   Tl (0.852, 0.648, 0.340): 3 Te at 3.14–3.36 Å, 3 Tl at 3.40–3.45 Å
   Tl (0.500, 0.500, 0.500): 6 Te at 3.10–3.35 Å
   Te (0.158, 0.342, 0.000): 8 Tl at 3.14–3.36 Å
   Te (0.000, 0.000, 0.750): 2 Tl at 3.10 Å

B) I-4, 249.1 Å³ per formula unit, relative energy 130.7 kJ/mol; a = 8.876 Å, c = 12.649 Å
   Tl (0.874, 0.818, 0.400): 3 Te at 3.23–3.37 Å, 2 Tl at 3.30–3.60 Å
   Tl (0.622, 0.681, 0.601): 3 Te at 3.22–3.36 Å, 2 Tl at 3.30–3.60 Å
   Tl (0.000, 0.500, 0.502): 2 Te at 3.14–3.19 Å, 4 Tl at 3.30 Å
   Te (0.885, 0.818, 0.748): 1 Te at 3.00 Å, 6 Tl at 3.22–3.37 Å
   Te (0.500, 0.000, 0.750): 2 Tl at 3.19 Å
   Te (0.500, 0.000, 0.250): 4 Te at 3.00 Å, 2 Tl at 3.14 Å

* * *

Crystal structures of Tl6MgSb2S8 (±7 meV/atom)

A) P1, 464.2 Å³ per formula unit, relative energy 0 meV/atom
   Mg: 3 S at 2.34–2.45 Å
   Tl: 4 to 7 S at 2.57–3.62 Å
   Sb: 3 to 4 S at 2.33–2.46 Å
   S: 0 to 1 Sb at 2.33–2.46 Å, 2 to 5 Tl at 2.57–3.62 Å, 0 to 1 Mg at 2.34–2.45 Å
B) P1, 467.0 Å³ per formula unit, relative energy 6 meV/atom
   Mg: 4 S at 2.38–2.58 Å
   Tl: 4 to 6 S at 2.71–3.62 Å
   Sb: 3 to 4 S at 2.33–2.49 Å
   S: 0 to 1 Sb at 2.33–2.49 Å, 0 to 1 Mg at 2.38–2.58 Å, 3 to 5 Tl at 2.71–3.62 Å

* * *

Crystal structures of Tl8Ba4MgO16 (±4 kcal/mol)

A) Pm, 454.0 Å³ per formula unit, energy above the lowest 15.8 kcal/mol; a = 10.482 Å, b = 3.444 Å, c = 12.617 Å, β = 94.6 °
   Ba: 8 to 9 O at 2.54–3.63 Å
   Mg: 3 O at 1.91–1.94 Å
   Tl: 3 to 6 O at 2.10–2.69 Å
   O: 1 to 3 Tl at 2.10–2.69 Å, 2 to 3 Ba at 2.54–3.63 Å, 0 to 2 Mg at 1.91–1.94 Å

B) P1, 453.6 Å³ per formula unit, energy above the lowest 29.9 kcal/mol; a = 3.488 Å, b = 10.915 Å, c = 11.950 Å, α = 86.1 °, β = 89.8 °, γ = 87.9 °
   Ba: 8 to 9 O at 2.58–3.61 Å
   Mg: 4 O at 1.96–2.06 Å
   Tl: 5 to 6 O at 2.13–2.55 Å
   O: 0 to 2 Mg at 1.96–2.06 Å, 1 to 3 Tl at 2.13–2.55 Å, 2 to 3 Ba at 2.58–3.61 Å

C) Pm, 440.0 Å³ per formula unit, energy above the lowest 0.0 kcal/mol; a = 10.287 Å, b = 3.468 Å, c = 12.334 Å, β = 90.4 °
   Ba: 8 to 9 O at 2.58–3.58 Å
   Mg: 4 O at 1.97–2.05 Å
   Tl: 6 O at 2.18–3.04 Å
   O: 2 to 4 Tl at 2.18–3.04 Å, 2 to 3 Ba at 2.58–3.58 Å, 0 to 2 Mg at 1.97–2.05 Å

* * *

Crystal structures of Tl9SbSe6 (±10 kJ/mol)

A) P1, 451.8 Å³ per formula unit, relative energy 2.4 kJ/mol; a = 12.012 Å, b = 12.039 Å, c = 12.498 Å, α = 89.8 °, β = 90.0 °, γ = 90.0 °
   Tl: 3 to 6 Se at 2.94–3.81 Å
   Sb: 3 Se at 2.61–2.69 Å
   Se: 0 to 1 Sb at 2.61–2.69 Å, 5 to 9 Tl at 2.94–3.81 Å

B) P1, 447.1 Å³ per formula unit, relative energy 0.0 kJ/mol; a = 8.382 Å, b = 8.400 Å, c = 8.676 Å, α = 118.7 °, β = 118.9 °, γ = 90.1 °
   Tl: 5 to 6 Se at 2.95–3.77 Å
   Sb: 3 Se at 2.61–2.72 Å
   Se: 0 to 1 Sb at 2.61–2.72 Å, 7 to 9 Tl at 2.95–3.77 Å